Relaxed crystal structures (calculated, ±0.03 eV per atom)

### MgCu2PrO6
Space group Pmn2_1 (No. 31), 20 atoms in the conventional cell
Cell: a = 7.397 Å, b = 5.408 Å, c = 5.101 Å
Pr ×2 at 0.0000 0.1794 0.0193; neighbours 9 O at 2.22–3.06 Å
Mg ×2 at 0.0000 0.6785 0.4770; neighbours 6 O at 2.08–2.33 Å
Cu ×4 at 0.2487 0.7452 0.0011; neighbours 6 O at 1.91–2.03 Å
O ×2 at 0.5000 0.6963 0.1036; neighbours 2 Cu at 1.95 Å, 1 Mg at 2.13 Å, 2 Pr at 2.22–3.06 Å
O ×4 at 0.1882 0.4502 0.2020; neighbours 2 Cu at 1.91–1.95 Å, 1 Pr at 2.23 Å, 1 Mg at 2.33 Å
O ×4 at 0.8093 0.9337 0.3142; neighbours 2 Cu at 1.94–2.03 Å, 1 Mg at 2.14 Å, 2 Pr at 2.45–2.59 Å
O ×2 at 0.5000 0.2112 0.3675; neighbours 2 Cu at 1.98 Å, 1 Mg at 2.08 Å, 1 Pr at 2.25 Å
Volume 102.0 Å³ per formula unit, formation energy −17.39 eV per formula unit

### Pb4FeBiTi4O15
Space group Cmm2 (No. 35), 50 atoms in the conventional cell
Cell: a = 5.473 Å, b = 27.254 Å, c = 4.269 Å
Ti ×4 at 0.5000 0.1022 0.4602; neighbours 6 O at 1.75–2.52 Å
Ti ×4 at 0.0000 0.1997 0.4579; neighbours 6 O at 1.74–2.53 Å
Fe ×2 at 0.0000 0.0000 0.4606; neighbours 6 O at 1.83–2.43 Å
Bi ×2 at 0.5000 0.0000 0.0603; neighbours 8 O at 2.26–2.83 Å
Pb ×4 at 0.0000 0.0955 0.9966; neighbours 8 O at 2.44–2.92 Å
Pb ×4 at 0.5000 0.2006 0.0046; neighbours 8 O at 2.45–2.82 Å
O ×8 at 0.2511 0.3502 0.3675; neighbours 2 Ti at 1.93–1.96 Å, 2 Pb at 2.49–2.56 Å
O ×4 at 0.7500 0.2500 0.3622; neighbours 2 Ti at 1.98 Å, 2 Pb at 2.45 Å
O ×8 at 0.7610 0.4505 0.3538; neighbours 1 Ti at 1.99 Å, 1 Fe at 2.02 Å, 1 Bi at 2.26 Å, 1 Pb at 2.44 Å
O ×4 at 0.0000 0.4007 0.8692; neighbours 2 Ti at 1.75–2.52 Å, 3 Pb at 2.79–2.82 Å, 1 Bi at 2.83 Å
O ×4 at 0.0000 0.2007 0.8662; neighbours 2 Ti at 1.74–2.53 Å, 4 Pb at 2.75–2.92 Å
O ×2 at 0.5000 0.5000 0.8904; neighbours 2 Fe at 1.83–2.43 Å, 2 Pb at 2.64 Å, 2 Bi at 2.83 Å
Volume 318.4 Å³ per formula unit, formation energy −56.49 eV per formula unit

### SrCaSmMnO6
Space group F-43m (No. 216), 40 atoms in the conventional cell
Cell: a = 8.029 Å
Sr ×4 at 0.7500 0.2500 0.2500; neighbours 12 O at 2.84 Å
Ca ×4 at 0.2500 0.7500 0.7500; neighbours 12 O at 2.84 Å
Sm ×4 at 0.5000 0.5000 0.5000; neighbours 6 O at 2.14 Å
Mn ×4 at 0.5000 0.5000 0.0000; neighbours 6 O at 1.87 Å
O ×24 at 0.5000 0.7665 0.5000; neighbours 1 Mn at 1.87 Å, 1 Sm at 2.14 Å, 2 Sr at 2.84 Å, 2 Ca at 2.84 Å
Volume 129.4 Å³ per formula unit, formation energy −26.90 eV per formula unit
Same arrangement of atoms: KEuYSbO6, KSrCeMnO6, BaInSnNbO6, SrEuYNbO6